Crystal structure (computed, machine-learned potential, ±0.05 eV/atom)

KMg14Nb
Space group P4/mmm (No. 123), 16 atoms in the conventional cell
Cell: a = 6.542 Å, c = 8.713 Å
K ×1 at 0.0000 0.0000 0.0000; neighbours 12 Mg at 3.27–3.31 Å
Mg ×1 at 0.0000 0.0000 0.5000; neighbours 12 Mg at 3.27–3.29 Å
Mg ×1 at 0.5000 0.5000 0.5000; neighbours 12 Mg at 3.04–3.27 Å
Mg ×2 at 0.5000 0.0000 0.0000; neighbours 8 Mg at 3.19 Å, 2 Nb at 3.27 Å, 2 K at 3.27 Å
Mg ×2 at 0.5000 0.0000 0.5000; neighbours 12 Mg at 3.17–3.27 Å
Mg ×8 at 0.2686 0.7314 0.2517; neighbours 10 Mg at 3.03–3.51 Å, 1 Nb at 3.06 Å, 1 K at 3.31 Å
Nb ×1 at 0.5000 0.5000 0.0000; neighbours 12 Mg at 3.06–3.27 Å
Volume 372.9 Å³ per formula unit, formation energy 0.150 eV/atom